# Crystal structures (calculated, from a machine-learned potential, ±0.03 eV per atom)

### Ba3MgMn3O9
Space group P1 (No. 1), 16 atoms in the conventional cell
Cell: a = 5.697 Å, b = 5.705 Å, c = 8.012 Å, α = 81.91 °, β = 70.27 °, γ = 61.15 °
Ba ×1 at 0.1906 0.3389 0.2603; neighbours 11 O at 2.58–3.56 Å
Ba ×1 at 0.8053 0.7061 0.6942; neighbours 11 O at 2.65–3.13 Å
Ba ×1 at 0.9921 0.0119 0.9902; neighbours 10 O at 2.50–3.44 Å
Mg ×1 at 0.2573 0.9675 0.5422; neighbours 5 O at 1.91–2.17 Å
Mn ×1 at 0.3883 0.3666 0.8465; neighbours 6 O at 1.83–2.52 Å, 1 Mn at 2.69 Å
Mn ×1 at 0.5929 0.6293 0.1687; neighbours 6 O at 1.88–2.64 Å, 1 Mn at 2.67 Å
Mn ×1 at 0.5479 0.4291 0.4934; neighbours 6 O at 1.78–2.03 Å, 2 Mn at 2.67–2.69 Å
O ×1 at 0.4821 0.0526 0.9659; neighbours 2 Mn at 1.83–2.64 Å, 4 Ba at 2.61–2.87 Å
O ×1 at 0.9545 0.5393 0.0078; neighbours 2 Mn at 1.88–2.15 Å, 4 Ba at 2.63–2.93 Å
O ×1 at 0.4765 0.5296 0.0020; neighbours 2 Mn at 1.93–1.97 Å, 4 Ba at 2.63–2.98 Å
O ×1 at 0.6677 0.7036 0.3771; neighbours 2 Mn at 1.99 Å, 1 Mg at 2.14 Å, 3 Ba at 2.60–3.56 Å
O ×1 at 0.7243 0.2402 0.2895; neighbours 2 Mn at 1.78–2.17 Å, 3 Ba at 2.50–2.90 Å
O ×1 at 0.2550 0.6950 0.3793; neighbours 2 Mn at 2.00–2.03 Å, 1 Mg at 2.17 Å, 3 Ba at 2.58–3.53 Å
O ×1 at 0.3182 0.6788 0.7034; neighbours 1 Mg at 1.91 Å, 2 Mn at 1.92–1.99 Å, 3 Ba at 2.70–2.88 Å
O ×1 at 0.3531 0.2293 0.6314; neighbours 2 Mn at 1.95–2.10 Å, 1 Mg at 2.10 Å, 4 Ba at 2.92–3.39 Å
O ×1 at 0.8442 0.2407 0.5980; neighbours 2 Mn at 1.91–2.52 Å, 1 Mg at 2.03 Å, 4 Ba at 2.75–3.44 Å
Volume 214.6 Å³ per formula unit, formation energy -39.77 eV per formula unit

### Ba2MgMn2O6
Space group P-1 (No. 2), 11 atoms in the conventional cell
Cell: a = 5.302 Å, b = 5.504 Å, c = 6.005 Å, α = 108.54 °, β = 104.97 °, γ = 98.97 °
Ba ×2 at 0.1888 0.7213 0.4060; neighbours 9 O at 2.66–3.53 Å
Mg ×1 at 0.5000 0.5000 0.0000; neighbours 4 O at 1.95–2.02 Å
Mn ×1 at 0.5000 0.0000 0.0000; neighbours 6 O at 1.91–2.33 Å, 2 Mn at 2.65 Å
Mn ×1 at 0.0000 0.0000 0.0000; neighbours 6 O at 1.90–2.26 Å, 2 Mn at 2.65 Å
O ×2 at 0.7625 0.8624 0.1740; neighbours 2 Mn at 1.92–2.03 Å, 1 Mg at 2.02 Å, 2 Ba at 2.70–2.74 Å
O ×2 at 0.2261 0.6843 0.9133; neighbours 2 Mn at 1.91–2.26 Å, 1 Mg at 1.95 Å, 3 Ba at 2.66–3.08 Å
O ×2 at 0.3003 0.1748 0.2971; neighbours 2 Mn at 1.90–2.33 Å, 4 Ba at 2.69–3.53 Å
Volume 155.0 Å³ per formula unit, formation energy -27.59 eV per formula unit

### Ba3MgMn3O9
Space group R3m (No. 160), 48 atoms in the conventional cell
Cell: a = 5.748 Å, c = 22.571 Å
Ba ×3 at 0.6667 0.3333 0.1143; neighbours 12 O at 2.88–3.10 Å
Ba ×3 at 0.0000 0.0000 0.2357; neighbours 12 O at 2.75–3.19 Å
Ba ×3 at 0.6667 0.3333 0.3029; neighbours 9 O at 2.57–2.94 Å
Mg ×3 at 0.0000 0.0000 0.1042; neighbours 3 O at 1.83 Å
Mn ×3 at 0.3333 0.6667 0.2871; neighbours 6 O at 1.86–2.03 Å, 1 Mn at 2.60 Å
Mn ×3 at 0.3333 0.6667 0.0481; neighbours 6 O at 2.09–2.20 Å, 1 Mn at 2.79 Å
Mn ×3 at 0.3333 0.6667 0.1717; neighbours 6 O at 1.88–1.93 Å, 2 Mn at 2.60–2.79 Å
O ×9 at 0.1746 0.8254 0.3301; neighbours 2 Mn at 1.86–2.09 Å, 4 Ba at 2.75–3.09 Å
O ×9 at 0.1808 0.3617 0.1188; neighbours 1 Mg at 1.83 Å, 2 Mn at 1.93–2.20 Å, 3 Ba at 2.88–3.19 Å
O ×9 at 0.4798 0.5202 0.2243; neighbours 2 Mn at 1.88–2.03 Å, 4 Ba at 2.57–3.10 Å
Volume 215.3 Å³ per formula unit, formation energy -39.71 eV per formula unit

### Ba4MgMn4P8O28
Space group P1 (No. 1), 45 atoms in the conventional cell
Cell: a = 5.638 Å, b = 8.599 Å, c = 13.002 Å, α = 88.12 °, β = 89.20 °, γ = 89.57 °
Ba ×1 at 0.2309 0.3567 0.7872; neighbours 9 O at 2.66–3.40 Å
Ba ×1 at 0.2917 0.8673 0.7218; neighbours 9 O at 2.65–3.15 Å
Ba ×1 at 0.7653 0.6375 0.2117; neighbours 9 O at 2.70–3.34 Å
Ba ×1 at 0.7105 0.1350 0.2760; neighbours 9 O at 2.68–3.17 Å
Mg ×1 at 0.7405 0.4518 0.4686; neighbours 2 O at 2.13–2.43 Å
Mn ×1 at 0.3213 0.8235 0.3911; neighbours 5 O at 2.11–2.18 Å
Mn ×1 at 0.6815 0.1721 0.6028; neighbours 5 O at 2.12–2.21 Å
Mn ×1 at 0.1925 0.3404 0.1092; neighbours 6 O at 2.08–2.50 Å
Mn ×1 at 0.8176 0.6633 0.8956; neighbours 5 O at 2.09–2.25 Å
P ×1 at 0.6989 0.3044 0.9802; neighbours 4 O at 1.51–1.61 Å
P ×1 at 0.8183 0.8232 0.5243; neighbours 4 O at 1.51–1.64 Å
P ×1 at 0.3008 0.6986 0.0169; neighbours 4 O at 1.52–1.60 Å
P ×1 at 0.1981 0.1773 0.4760; neighbours 4 O at 1.51–1.62 Å
P ×1 at 0.7680 0.5604 0.6784; neighbours 4 O at 1.50–1.62 Å
P ×1 at 0.2441 0.9440 0.1658; neighbours 4 O at 1.51–1.60 Å
P ×1 at 0.2264 0.4392 0.3209; neighbours 4 O at 1.51–1.61 Å
P ×1 at 0.7574 0.0552 0.8336; neighbours 4 O at 1.51–1.60 Å
O ×1 at 0.7568 0.6454 0.5658; neighbours 2 P at 1.62–1.64 Å, 1 Mg at 2.13 Å
O ×1 at 0.7385 0.1283 0.9449; neighbours 2 P at 1.60 Å
O ×1 at 0.2278 0.3552 0.4333; neighbours 2 P at 1.61 Å
O ×1 at 0.2621 0.8735 0.0535; neighbours 2 P at 1.60 Å
O ×1 at 0.5320 0.5860 0.7306; neighbours 1 P at 1.50 Å, 2 Ba at 2.69–2.76 Å
O ×1 at 0.0050 0.0856 0.7922; neighbours 1 P at 1.51 Å, 2 Ba at 2.65–2.66 Å
O ×1 at 0.4467 0.4025 0.2580; neighbours 1 P at 1.51 Å, 1 Mn at 2.50 Å, 2 Ba at 2.74–2.76 Å
O ×1 at 0.0001 0.9095 0.2095; neighbours 1 P at 1.51 Å, 2 Ba at 2.68 Å
O ×1 at 0.8291 0.4103 0.9018; neighbours 1 P at 1.53 Å, 1 Mn at 2.17 Å, 1 Ba at 2.74 Å
O ×1 at 0.7035 0.9226 0.6053; neighbours 1 P at 1.51 Å, 1 Mn at 2.15 Å, 1 Ba at 2.79 Å
O ×1 at 0.1642 0.5920 0.0921; neighbours 1 P at 1.52 Å, 1 Mn at 2.17 Å, 1 Ba at 2.75 Å
O ×1 at 0.3236 0.0751 0.3994; neighbours 1 P at 1.51 Å, 1 Mn at 2.17 Å, 1 Ba at 2.73 Å
O ×1 at 0.1924 0.6992 0.9106; neighbours 1 P at 1.52 Å, 1 Mn at 2.15 Å, 2 Ba at 2.86–3.40 Å
O ×1 at 0.3087 0.1740 0.5821; neighbours 1 P at 1.52 Å, 1 Mn at 2.12 Å, 2 Ba at 3.15 Å
O ×1 at 0.8117 0.3072 0.0852; neighbours 1 P at 1.51 Å, 1 Mn at 2.20 Å, 2 Ba at 2.90–3.34 Å
O ×1 at 0.6995 0.8313 0.4205; neighbours 1 P at 1.51 Å, 1 Mn at 2.17 Å, 2 Ba at 3.17–3.25 Å
O ×1 at 0.4374 0.8660 0.2319; neighbours 1 P at 1.53 Å, 1 Mn at 2.18 Å, 2 Ba at 2.70–2.87 Å
O ×1 at 0.0167 0.3741 0.2637; neighbours 1 P at 1.53 Å, 1 Mn at 2.25 Å, 2 Ba at 2.69–2.73 Å
O ×1 at 0.5701 0.1353 0.7654; neighbours 1 P at 1.53 Å, 1 Mn at 2.21 Å, 2 Ba at 2.71–2.87 Å
O ×1 at 0.9698 0.6295 0.7367; neighbours 1 P at 1.51 Å, 1 Mn at 2.25 Å, 2 Ba at 2.74–2.82 Å
O ×1 at 0.1900 0.6095 0.3427; neighbours 1 P at 1.51 Å, 1 Mn at 2.11 Å, 1 Ba at 2.96 Å
O ×1 at 0.2975 0.1149 0.1512; neighbours 1 P at 1.51 Å, 1 Mn at 2.08 Å, 1 Ba at 2.87 Å
O ×1 at 0.5662 0.6669 0.0183; neighbours 1 P at 1.52 Å, 1 Mn at 2.12 Å, 1 Ba at 2.77 Å
O ×1 at 0.6983 0.8848 0.8486; neighbours 1 P at 1.51 Å, 1 Mn at 2.09 Å, 1 Ba at 2.85 Å
O ×1 at 0.0867 0.8284 0.5215; neighbours 1 P at 1.51 Å, 1 Mn at 2.14 Å, 1 Ba at 2.89 Å
O ×1 at 0.4326 0.3335 0.9798; neighbours 1 P at 1.52 Å, 1 Mn at 2.15 Å, 1 Ba at 2.77 Å
O ×1 at 0.9325 0.1510 0.4804; neighbours 1 P at 1.52 Å, 1 Mn at 2.13 Å, 1 Ba at 2.96 Å
O ×1 at 0.8228 0.3940 0.6488; neighbours 1 P at 1.52 Å, 1 Mn at 2.18 Å, 1 Mg at 2.43 Å, 1 Ba at 2.95 Å
Volume 630.0 Å³ per formula unit, formation energy -122.33 eV per formula unit

### BaMgPrMn2O5
Space group Cm (No. 8), 20 atoms in the conventional cell
Cell: a = 18.794 Å, b = 4.193 Å, c = 3.949 Å, β = 90.16 °
Ba ×2 at 0.7899 0.0000 0.9986; neighbours 6 O at 2.66–3.00 Å
Pr ×2 at 0.4856 0.5000 0.0010; neighbours 8 O at 2.30–2.92 Å
Mg ×2 at 0.6773 0.5000 0.4969; neighbours 3 O at 1.96–2.11 Å
Mn ×2 at 0.8834 0.5000 0.4997; neighbours 4 O at 1.98–2.16 Å
Mn ×2 at 0.5777 0.0000 0.5026; neighbours 5 O at 2.10–2.13 Å
O ×2 at 0.5732 0.5000 0.5018; neighbours 1 Mg at 1.96 Å, 2 Mn at 2.10 Å, 2 Pr at 2.57 Å
O ×2 at 0.8771 0.5000 0.9996; neighbours 2 Mn at 1.98 Å, 2 Ba at 2.66 Å, 2 Pr at 2.92 Å
O ×2 at 0.9103 0.0000 0.5000; neighbours 2 Mn at 2.16 Å, 2 Pr at 2.43 Å, 2 Ba at 3.00 Å
O ×2 at 0.5356 0.0000 0.0018; neighbours 2 Mn at 2.13 Å, 2 Pr at 2.30 Å
O ×2 at 0.6902 0.0000 0.4979; neighbours 2 Mg at 2.11 Å, 1 Mn at 2.12 Å, 2 Ba at 2.72 Å
Volume 155.6 Å³ per formula unit, formation energy -24.60 eV per formula unit

### BaMgPrMn2O5
Space group P4mm (No. 99), 10 atoms in the conventional cell
Cell: a = 3.961 Å, c = 11.181 Å
Ba ×1 at 0.5000 0.5000 0.5864; neighbours 8 O at 2.81–3.50 Å
Pr ×1 at 0.5000 0.5000 0.9465; neighbours 8 O at 2.28–2.92 Å
Mg ×1 at 0.5000 0.5000 0.2219; neighbours 4 O at 2.19 Å
Mn ×1 at 0.0000 0.0000 0.7799; neighbours 5 O at 1.99–2.11 Å
Mn ×1 at 0.0000 0.0000 0.1478; neighbours 4 O at 1.98 Å
O ×2 at 0.0000 0.5000 0.1380; neighbours 2 Mn at 1.98 Å, 2 Mg at 2.19 Å, 2 Pr at 2.92 Å
O ×2 at 0.5000 0.0000 0.8449; neighbours 2 Mn at 2.11 Å, 2 Pr at 2.28 Å, 2 Ba at 3.50 Å
O ×1 at 0.0000 0.0000 0.6016; neighbours 1 Mn at 1.99 Å, 4 Ba at 2.81 Å
Volume 175.4 Å³ per formula unit, formation energy -23.85 eV per formula unit